Solid-state reactions, energies at 0 K (calculated)

3 CdS + Nd2Te3 → 3 CdTe + Nd2S3   -1.87 ± 0.3 eV
MgTe + CaF2 → MgF2 + CaTe   -0.55 ± 0.15 eV
2 Gd2Te3 + 3 HfS2 → 2 Gd2S3 + 3 HfTe2   -0.46 ± 0.6 eV
3 SrO + 2 LuBr3 → 3 SrBr2 + Lu2O3   -7.58 ± 0.2 eV